# Crystal structure (computed, ±0.05 eV per atom)

EuAg
Space group Pnma (No. 62), 8 atoms in the conventional cell
Cell: a = 8.020 Å, b = 4.724 Å, c = 6.193 Å
Eu ×4 at 0.3199 0.7500 0.8671; neighbours 7 Ag at 3.27–3.34 Å, 10 Eu at 4.05–4.72 Å
Ag ×4 at 0.5358 0.2500 0.6270; neighbours 2 Ag at 2.90 Å, 7 Eu at 3.27–3.34 Å
Volume 58.7 Å³ per formula unit, formation energy -0.54 eV per formula unit